# Crystal structures (calculated, from a machine-learned potential, ±1.2 kcal/mol per atom)

MgSn4O8
Space group Cm (No. 8), 26 atoms in the conventional cell
Cell: a = 14.744 Å, b = 3.184 Å, c = 8.703 Å, β = 116.70 °
Mg ×2 at 0.1619 0.5000 0.2070
Sn ×2 at 0.3766 0.0000 0.5596
Sn ×2 at 0.4432 0.5000 0.2145
Sn ×2 at 0.6214 0.5000 0.8306
Sn ×2 at 0.6811 0.0000 0.5614
O ×2 at 0.6026 0.5000 0.5767
O ×2 at 0.5166 0.0000 0.7534
O ×2 at 0.5528 0.0000 0.2988
O ×2 at 0.3901 0.5000 0.4151
O ×2 at 0.3365 0.5000 0.6719
O ×2 at 0.1480 0.0000 0.0710
O ×2 at 0.2201 0.0000 0.4166
O ×2 at 0.7107 0.0000 0.8322
Volume 182.5 Å³ per formula unit, formation energy −569 kcal/mol

Fe2N
Space group P-3m1 (No. 164), 3 atoms in the conventional cell
Cell: a = 2.827 Å, c = 4.285 Å
Fe ×2 at 0.3333 0.6667 0.2384
N ×1 at 0.0000 0.0000 0.5000
Volume 29.7 Å³ per formula unit, formation energy 7 kcal/mol

AuPb3
Space group I-42m (No. 121), 32 atoms in the conventional cell
Cell: a = 11.894 Å, c = 5.844 Å
Pb ×8 at 0.8605 0.5000 0.5000
Pb ×8 at 0.5965 0.5965 0.2609
Pb ×8 at 0.7010 0.7010 0.7653
Au ×8 at 0.7932 0.5000 0.0000
Volume 103.3 Å³ per formula unit, formation energy 0 kcal/mol

HoCoGe2
Space group Cmcm (No. 63), 16 atoms in the conventional cell
Cell: a = 4.075 Å, b = 16.590 Å, c = 4.087 Å
Ho ×4 at 0.5000 0.6105 0.2500
Co ×4 at 0.5000 0.8210 0.2500
Ge ×4 at 0.5000 0.9562 0.2500
Ge ×4 at 0.0000 0.7495 0.2500
Volume 69.1 Å³ per formula unit, formation energy −64 kcal/mol

KFeS2
Space group C2/c (No. 15), 16 atoms in the conventional cell
Cell: a = 7.025 Å, b = 11.142 Å, c = 5.416 Å, β = 113.56 °
K ×4 at 0.5000 0.1416 0.7500
Fe ×4 at 0.5000 0.4955 0.2500
S ×8 at 0.1989 0.1112 0.1104
Volume 97.2 Å³ per formula unit, formation energy −87 kcal/mol

La2InGe2
Space group P4/mbm (No. 127), 10 atoms in the conventional cell
Cell: a = 7.544 Å, c = 4.474 Å
La ×4 at 0.3204 0.8204 0.5000
In ×2 at 0.0000 0.0000 0.0000
Ge ×4 at 0.3815 0.1185 0.0000
Volume 127.3 Å³ per formula unit, formation energy −99 kcal/mol
Same arrangement of atoms: MgHo2Si2, Nd2CdGe2, Y2CdGe2, Sc2AlSi2